Polymorphs of ZrF4 (computed, from a machine-learned potential, ±3 kJ/mol)

A) P1, 173.0 Å³ per formula unit, energy above the lowest 90.0 kJ/mol
   Zr: 7 F at 1.87–2.12 Å
   F: 1 to 2 Zr at 1.87–2.12 Å

B) P2_1/c, 58.9 Å³ per formula unit, energy above the lowest 0.0 kJ/mol
   Zr: 8 F at 2.03–2.18 Å
   F: 2 Zr at 2.03–2.18 Å

C) P4_2/m, 59.5 Å³ per formula unit, energy above the lowest 0.2 kJ/mol
   Zr: 8 F at 2.03–2.18 Å
   F: 2 Zr at 2.03–2.18 Å

D) C2/c, 60.3 Å³ per formula unit, energy above the lowest 1.6 kJ/mol
   Zr: 8 F at 2.05–2.17 Å
   F: 2 Zr at 2.05–2.17 Å

Polymorphs of ZrH6O3F4 (±7 meV/atom)

A) P-1, 127.5 Å³ per formula unit, energy above the lowest 0 meV/atom
   Zr: 5 F at 1.99–2.21 Å, 3 O at 2.23–2.31 Å
   H: 1 O at 0.97–0.99 Å
   O: 2 H at 0.97–0.99 Å, 1 Zr at 2.23–2.31 Å
   F: 1 to 2 Zr at 1.99–2.21 Å
B) P2_1/c, 132.0 Å³ per formula unit, energy above the lowest 3 meV/atom
   Zr: 6 F at 2.02–2.15 Å, 2 O at 2.20 Å
   H: 1 O at 0.97 Å
   O: 2 H at 0.97 Å, 0 to 1 Zr at 2.20 Å
   F: 1 to 2 Zr at 2.02–2.15 Å

Polymorphs of ZrHg3

A) P6_3/mmc, 81.5 Å³ per formula unit, energy above the lowest 10 meV/atom; a = 6.285 Å, c = 4.762 Å
   Zr (0.667, 0.333, 0.250): 12 Hg at 2.99–3.14 Å, 6 Zr at 4.34 Å
   Hg (0.336, 0.168, 0.750): 4 Zr at 2.99–3.14 Å, 8 Hg at 3.00–3.17 Å
B) Pm-3m, 82.3 Å³ per formula unit, energy above the lowest 0 meV/atom; a = 4.349 Å
   Zr (0.000, 0.000, 0.000): 12 Hg at 3.08 Å, 6 Zr at 4.35 Å
   Hg (0.500, 0.500, 0.000): 8 Hg at 3.08 Å, 4 Zr at 3.08 Å